## Relaxed crystal structures (calculated, machine-learned potential, ±5 kJ/mol per atom)

SnW2O8
Space group P-1 (No. 2), 11 atoms in the conventional cell
Cell: a = 4.907 Å, b = 5.386 Å, c = 6.234 Å, α = 111.15 °, β = 90.18 °, γ = 104.76 °
Sn ×1 at 0.5000 0.0000 0.0000
W ×2 at 0.2446 0.5309 0.1986
O ×2 at 0.1570 0.7305 0.4523
O ×2 at 0.3614 0.2727 0.2680
O ×2 at 0.1227 0.7041 0.9692
O ×2 at 0.4091 0.2413 0.8366
Volume 147.8 Å³ per formula unit, formation energy -2148 kJ/mol

DyIrSi
Space group Pnma (No. 62), 12 atoms in the conventional cell
Cell: a = 6.820 Å, b = 4.182 Å, c = 7.379 Å
Dy ×4 at 0.4970 0.7500 0.8145
Si ×4 at 0.7984 0.2500 0.8894
Ir ×4 at 0.6552 0.2500 0.5664
Volume 52.6 Å³ per formula unit, formation energy -312 kJ/mol

Nd2H12C7N2O17
Space group P-1 (No. 2), 80 atoms in the conventional cell
Cell: a = 8.641 Å, b = 9.466 Å, c = 10.323 Å, α = 73.27 °, β = 87.17 °, γ = 79.90 °
Nd ×2 at 0.1977 0.8083 0.8178
Nd ×2 at 0.6464 0.5981 0.5894
H ×2 at 0.8632 0.8226 0.6961
H ×2 at 0.8412 0.8309 0.8440
H ×2 at 0.6401 0.0538 0.9410
H ×2 at 0.5673 0.9611 0.8660
H ×2 at 0.3125 0.8309 0.3546
H ×2 at 0.1547 0.8577 0.4507
H ×2 at 0.1491 0.9506 0.2893
H ×2 at 0.1499 0.7635 0.3361
H ×2 at 0.6156 0.6856 0.2018
H ×2 at 0.7554 0.6124 0.1105
H ×2 at 0.8013 0.7090 0.2138
H ×2 at 0.6968 0.7986 0.0714
C ×2 at 0.7353 0.9277 0.4562
C ×2 at 0.6104 0.9230 0.3556
C ×2 at 0.7140 0.4769 0.9166
C ×2 at 0.6426 0.3500 0.8869
C ×2 at 0.9818 0.9273 0.0513
C ×2 at 0.9882 0.5642 0.4339
C ×2 at 0.3089 0.6357 0.6348
N ×2 at 0.1917 0.8499 0.3569
N ×2 at 0.7184 0.7012 0.1498
O ×2 at 0.8252 0.0211 0.4164
O ×2 at 0.7341 0.8366 0.5721
O ×2 at 0.5322 0.8183 0.3940
O ×2 at 0.5982 0.0229 0.2451
O ×2 at 0.7575 0.4533 0.0369
O ×2 at 0.7189 0.5912 0.8210
O ×2 at 0.5953 0.3715 0.7689
O ×2 at 0.6335 0.2353 0.9836
O ×2 at 0.0292 0.8073 0.0228
O ×2 at 0.9067 0.9420 0.1552
O ×2 at 0.8567 0.6464 0.4149
O ×2 at 0.1042 0.5777 0.3559
O ×2 at 0.1638 0.6580 0.6588
O ×2 at 0.4045 0.6886 0.6951
O ×2 at 0.3729 0.5648 0.5508
O ×2 at 0.9160 0.8404 0.7705
O ×2 at 0.6586 0.9588 0.9192
Volume 398.1 Å³ per formula unit, formation energy -5640 kJ/mol

MoNiSi
Space group Amm2 (No. 38), 24 atoms in the conventional cell
Cell: a = 7.588 Å, b = 4.823 Å, c = 8.063 Å
Si ×4 at 0.0000 0.2428 0.4018
Si ×4 at 0.7312 0.0000 0.0099
Ni ×2 at 0.5000 0.0000 0.8354
Ni ×4 at 0.5000 0.7586 0.5917
Ni ×2 at 0.0000 0.0000 0.1481
Mo ×4 at 0.1848 0.0000 0.6639
Mo ×4 at 0.3088 0.0000 0.3409
Volume 36.9 Å³ per formula unit, formation energy -97 kJ/mol